Relaxed crystal structures (computed, ±5 kJ/mol per atom)

### Cs4SiTe4
Space group P-43n (No. 218), 72 atoms in the conventional cell
Cell: a = 14.938 Å
Cs ×24 at 0.6342 0.4120 0.8501; neighbours 6 Te at 3.80–3.89 Å, 1 Si at 3.86 Å, 10 Cs at 4.65–6.01 Å
Cs ×8 at 0.1502 0.1502 0.1502; neighbours 6 Te at 3.86–3.88 Å, 1 Si at 3.89 Å, 9 Cs at 4.65–5.28 Å
Si ×6 at 0.5000 0.2500 0.0000; neighbours 4 Te at 2.52 Å, 4 Cs at 3.86 Å
Si ×2 at 0.0000 0.0000 0.0000; neighbours 4 Te at 2.51 Å, 4 Cs at 3.89 Å
Te ×24 at 0.1058 0.4060 0.1582; neighbours 1 Si at 2.52 Å, 6 Cs at 3.80–3.89 Å
Te ×8 at 0.9030 0.9030 0.9030; neighbours 1 Si at 2.51 Å, 6 Cs at 3.82–3.86 Å
Volume 416.7 Å³ per formula unit, formation energy -904 kJ/mol

### Cs4Sn23
Space group Pm-3n (No. 223), 54 atoms in the conventional cell
Cell: a = 12.342 Å
Cs ×6 at 0.0000 0.2500 0.5000; neighbours 24 Sn at 4.16–4.76 Å
Cs ×2 at 0.5000 0.5000 0.5000; neighbours 20 Sn at 3.94–4.07 Å
Sn ×24 at 0.5000 0.3816 0.1921; neighbours 4 Sn at 2.86–2.92 Å, 4 Cs at 4.07–4.76 Å
Sn ×6 at 0.2500 0.0000 0.5000; neighbours 4 Sn at 2.87 Å, 4 Cs at 4.36 Å
Sn ×16 at 0.1842 0.1842 0.1842; neighbours 4 Sn at 2.81–2.86 Å, 4 Cs at 3.94–4.58 Å
Volume 940.0 Å³ per formula unit, formation energy -460 kJ/mol